# Relaxed crystal structures (computed, machine-learned potential, ±0.05 eV per atom)

### LiCo6O2F10
Space group Cm (No. 8), 38 atoms in the conventional cell
Cell: a = 6.711 Å, b = 6.679 Å, c = 9.541 Å, β = 92.25 °
Li ×2 at 0.7789 0.0000 0.8076
Co ×2 at 0.9595 0.0000 0.0156
Co ×2 at 0.0592 0.0000 0.6556
Co ×2 at 0.0100 0.0000 0.3355
Co ×2 at 0.4362 0.0000 0.8589
Co ×2 at 0.5056 0.0000 0.1656
Co ×2 at 0.5156 0.0000 0.5022
O ×2 at 0.3466 0.0000 0.6827
O ×2 at 0.6570 0.0000 0.9795
F ×4 at 0.4792 0.6861 0.8384
F ×4 at 0.4849 0.6985 0.1728
F ×4 at 0.5395 0.6986 0.4957
F ×2 at 0.2622 0.0000 0.0148
F ×2 at 0.3154 0.0000 0.3340
F ×2 at 0.7067 0.0000 0.3314
F ×2 at 0.7588 0.0000 0.6312
Volume 213.6 Å³ per formula unit, formation energy -39.05 eV per formula unit

### TiAg
Space group P4/nmm (No. 129), 4 atoms in the conventional cell, origin choice 2
Cell: a = 2.900 Å, c = 8.080 Å
Ti ×2 at 0.2500 0.2500 0.8817
Ag ×2 at 0.2500 0.2500 0.3746
Volume 34.0 Å³ per formula unit, formation energy -0.09 eV per formula unit
Same arrangement of atoms: ZrCd, HfCd